Polymorphs of TiS3 (calculated, ±3 kJ/mol)

1) P2_1/m, 72.7 Å³ per formula unit, energy above the lowest 0.0 kJ/mol
   Ti: 8 S at 2.45–2.64 Å
   S: 1 S at 2.04 Å, 2 Ti at 2.48 Å
   S: 4 Ti at 2.45–2.64 Å
   S: 1 S at 2.04 Å, 2 Ti at 2.48 Å
2) Cm, 69.2 Å³ per formula unit, energy above the lowest 76.5 kJ/mol
   Ti: 7 S at 2.43–2.60 Å
   S: 1 S at 2.11 Å, 2 Ti at 2.48 Å
   S: 3 Ti at 2.43–2.60 Å
   S: 1 S at 2.11 Å, 2 Ti at 2.52 Å